GCd6 (Immm), G = Pr, Nd, Sm, Dy, Ho and Er (computed, ±1.2 kcal/mol per atom)

compound  a (Å)   b (Å)   c (Å)   G–Cd distance (Å)  formation energy (kcal/mol)
PrCd6     15.474  15.527  15.736  3.25               -40
NdCd6     15.446  15.494  15.708  3.24               -39
SmCd6     15.435  15.459  15.692  3.23               -38
DyCd6     15.321  15.345  15.595  3.20               -34
HoCd6     15.301  15.322  15.577  3.19               -33
ErCd6     15.283  15.300  15.565  3.18               -32